# Relaxed crystal structures (computed, machine-learned potential, ±3 kJ/mol per atom)

### PbMnP2O7
Space group P2_1/c (No. 14), 44 atoms in the conventional cell
Cell: a = 5.389 Å, b = 8.423 Å, c = 13.897 Å, β = 112.74 °
Mn ×4 at 0.2735 0.3529 0.6033
P ×4 at 0.6614 0.2943 0.4799
P ×4 at 0.5775 0.0372 0.3337
Pb ×4 at 0.9794 0.1800 0.7755
O ×4 at 0.3788 0.3295 0.4725
O ×4 at 0.8770 0.3043 0.5896
O ×4 at 0.7381 0.3942 0.4040
O ×4 at 0.6697 0.1121 0.4477
O ×4 at 0.5288 0.8631 0.3456
O ×4 at 0.3144 0.1166 0.2646
O ×4 at 0.7975 0.0675 0.2933
Volume 145.5 Å³ per formula unit, formation energy -2489 kJ/mol

### Pb3Mn3P2TeO14
Space group P321 (No. 150), 23 atoms in the conventional cell
Cell: a = 8.477 Å, c = 5.314 Å
Mn ×3 at 0.7470 0.7470 0.0000
Te ×1 at 0.0000 0.0000 0.5000
P ×2 at 0.6667 0.3333 0.9370
Pb ×3 at 0.6022 0.0000 0.5000
O ×2 at 0.6667 0.3333 0.2228
O ×6 at 0.2634 0.7896 0.1738
O ×6 at 0.9141 0.7876 0.2931
Volume 330.7 Å³ per formula unit, formation energy -4357 kJ/mol

### Pr2MnP2O
Space group R3m (No. 160), 18 atoms in the conventional cell
Cell: a = 3.947 Å, c = 28.192 Å
Pr ×3 at 0.6667 0.3333 0.3369
Pr ×3 at 0.0000 0.0000 0.4536
Mn ×3 at 0.6667 0.3333 0.2232
P ×3 at 0.6667 0.3333 0.5067
P ×3 at 0.3333 0.6667 0.2724
O ×3 at 0.0000 0.0000 0.3739
Volume 126.8 Å³ per formula unit, formation energy -911 kJ/mol

### Mn3SbP4O16
Space group P1 (No. 1), 24 atoms in the conventional cell
Cell: a = 4.991 Å, b = 6.089 Å, c = 9.658 Å, α = 86.80 °, β = 86.79 °, γ = 82.85 °
Mn ×1 at 0.8789 0.5155 0.2975
Mn ×1 at 0.6475 0.5059 0.8033
Mn ×1 at 0.3778 0.0107 0.2070
Sb ×1 at 0.0647 0.9539 0.7130
P ×1 at 0.8571 0.0110 0.3986
P ×1 at 0.5581 0.0246 0.9062
P ×1 at 0.3998 0.5204 0.1039
P ×1 at 0.1848 0.4450 0.5907
O ×1 at 0.7994 0.9711 0.5539
O ×1 at 0.7242 0.8406 0.3182
O ×1 at 0.7300 0.2424 0.3498
O ×1 at 0.9594 0.5252 0.6969
O ×1 at 0.6999 0.5135 0.1330
O ×1 at 0.6778 0.8044 0.8445
O ×1 at 0.7367 0.1816 0.8138
O ×1 at 0.6289 0.0331 0.0569
O ×1 at 0.3818 0.4962 0.9473
O ×1 at 0.2556 0.3362 0.1843
O ×1 at 0.2439 0.7385 0.1511
O ×1 at 0.2611 0.0830 0.8893
O ×1 at 0.1629 0.9882 0.3670
O ×1 at 0.2326 0.1918 0.6037
O ×1 at 0.4340 0.5443 0.6261
O ×1 at 0.1033 0.5230 0.4441
Volume 290.4 Å³ per formula unit, formation energy -5171 kJ/mol

### Mn3SbP4O16
Space group P1 (No. 1), 48 atoms in the conventional cell
Cell: a = 7.713 Å, b = 7.746 Å, c = 10.746 Å, α = 104.31 °, β = 105.34 °, γ = 102.72 °
Mn ×1 at 0.9365 0.6749 0.2188
Mn ×1 at 0.9793 0.2314 0.2858
Mn ×1 at 0.4737 0.7357 0.2846
Mn ×1 at 0.0467 0.2972 0.7774
Mn ×1 at 0.5518 0.7990 0.7804
Mn ×1 at 0.4514 0.1969 0.2221
Sb ×1 at 0.5052 0.2541 0.7150
Sb ×1 at 0.0225 0.7696 0.7096
P ×1 at 0.7525 0.5176 0.4041
P ×1 at 0.2551 0.0190 0.4009
P ×1 at 0.8821 0.6267 0.9014
P ×1 at 0.4029 0.1490 0.9218
P ×1 at 0.6346 0.8729 0.1066
P ×1 at 0.1332 0.3735 0.1049
P ×1 at 0.7049 0.9827 0.5794
P ×1 at 0.2317 0.4574 0.5793
O ×1 at 0.7980 0.5501 0.5567
O ×1 at 0.3064 0.0560 0.5593
O ×1 at 0.0902 0.3187 0.6054
O ×1 at 0.5662 0.8430 0.6069
O ×1 at 0.7962 0.0473 0.1322
O ×1 at 0.2922 0.5497 0.1314
O ×1 at 0.5107 0.2576 0.0708
O ×1 at 0.9669 0.7046 0.0547
O ×1 at 0.0282 0.2817 0.9556
O ×1 at 0.5385 0.7738 0.9569
O ×1 at 0.7083 0.4554 0.8651
O ×1 at 0.2437 0.9871 0.9053
O ×1 at 0.4084 0.1581 0.3796
O ×1 at 0.9109 0.6556 0.3837
O ×1 at 0.6654 0.9372 0.4271
O ×1 at 0.1818 0.4249 0.4272
O ×1 at 0.5567 0.5357 0.3408
O ×1 at 0.0574 0.0349 0.3446
O ×1 at 0.7389 0.3140 0.3291
O ×1 at 0.2408 0.8156 0.3306
O ×1 at 0.8293 0.7708 0.8331
O ×1 at 0.3410 0.2796 0.8348
O ×1 at 0.0231 0.5743 0.8310
O ×1 at 0.5356 0.0914 0.8371
O ×1 at 0.4917 0.9279 0.1760
O ×1 at 0.9942 0.4241 0.1817
O ×1 at 0.7034 0.7377 0.1799
O ×1 at 0.2056 0.2337 0.1705
O ×1 at 0.6951 0.1911 0.6421
O ×1 at 0.2611 0.6595 0.6606
O ×1 at 0.9098 0.0088 0.6582
O ×1 at 0.4405 0.4426 0.6397
Volume 285.6 Å³ per formula unit, formation energy -5232 kJ/mol

### Mn5SbP6O24
Space group P1 (No. 1), 36 atoms in the conventional cell
Cell: a = 8.405 Å, b = 8.488 Å, c = 8.509 Å, α = 60.58 °, β = 88.72 °, γ = 60.39 °
Mn ×1 at 0.9843 0.0238 0.9820
Mn ×1 at 0.9314 0.7093 0.6461
Mn ×1 at 0.4989 0.0027 0.4986
Mn ×1 at 0.5654 0.2841 0.8563
Mn ×1 at 0.0698 0.2897 0.3572
Sb ×1 at 0.4315 0.7117 0.1432
P ×1 at 0.7551 0.7960 0.9516
P ×1 at 0.7503 0.5035 0.5419
P ×1 at 0.7576 0.2041 0.2544
P ×1 at 0.2579 0.7785 0.7534
P ×1 at 0.2492 0.4968 0.4592
P ×1 at 0.2487 0.2070 0.0463
O ×1 at 0.9322 0.3800 0.5056
O ×1 at 0.9309 0.1860 0.3282
O ×1 at 0.9225 0.5891 0.1096
O ×1 at 0.7572 0.9868 0.9287
O ×1 at 0.5605 0.8272 0.9827
O ×1 at 0.7406 0.8201 0.7603
O ×1 at 0.7497 0.3349 0.7290
O ×1 at 0.7344 0.6829 0.5568
O ×1 at 0.4315 0.5546 0.8263
O ×1 at 0.7182 0.0462 0.4063
O ×1 at 0.2407 0.8164 0.9216
O ×1 at 0.4305 0.3807 0.6031
O ×1 at 0.5702 0.6291 0.3774
O ×1 at 0.7828 0.1746 0.0913
O ×1 at 0.2854 0.9483 0.6005
O ×1 at 0.5732 0.4337 0.1807
O ×1 at 0.2552 0.3267 0.4332
O ×1 at 0.2387 0.6737 0.2598
O ×1 at 0.2592 0.1749 0.2407
O ×1 at 0.4362 0.1749 0.0113
O ×1 at 0.2413 0.0112 0.0719
O ×1 at 0.0712 0.4042 0.8918
O ×1 at 0.0706 0.8076 0.7007
O ×1 at 0.0669 0.6288 0.4923
Volume 439.8 Å³ per formula unit, formation energy -8029 kJ/mol